# Relaxed crystal structures (calculated, ±1.2 kcal/mol per atom)

RbBaMg6
Space group Pm (No. 6), 8 atoms in the conventional cell
Cell: a = 6.710 Å, b = 5.020 Å, c = 8.592 Å, β = 107.51 °
Rb ×1 at 0.7633 0.0000 0.9351; neighbours 13 Mg at 3.53–4.38 Å, 3 Ba at 4.29–5.04 Å, 2 Rb at 5.02 Å
Ba ×1 at 0.4801 0.0000 0.3214; neighbours 11 Mg at 3.53–4.32 Å, 3 Rb at 4.29–5.04 Å, 2 Ba at 5.02 Å
Mg ×1 at 0.0317 0.0000 0.4549; neighbours 7 Mg at 2.82–3.36 Å, 2 Ba at 3.53 Å, 1 Rb at 4.28 Å
Mg ×1 at 0.2117 0.0000 0.7972; neighbours 7 Mg at 2.82–3.44 Å, 2 Rb at 3.53–3.55 Å, 1 Ba at 4.32 Å
Mg ×1 at 0.0263 0.5000 0.2694; neighbours 5 Mg at 2.97–3.35 Å, 2 Rb at 3.82 Å, 2 Ba at 3.87 Å
Mg ×1 at 0.8757 0.5000 0.6079; neighbours 8 Mg at 3.15–3.52 Å, 2 Ba at 3.93 Å, 2 Rb at 4.01 Å
Mg ×1 at 0.3581 0.5000 0.6255; neighbours 8 Mg at 3.19–3.52 Å, 2 Ba at 3.88 Å, 2 Rb at 4.05 Å
Mg ×1 at 0.2531 0.5000 0.9887; neighbours 5 Mg at 2.97–3.48 Å, 2 Ba at 3.76 Å, 4 Rb at 4.05–4.38 Å
Volume 276.0 Å³ per formula unit, formation energy 22 kcal/mol

---

RbBaMg14
Space group Amm2 (No. 38), 32 atoms in the conventional cell
Cell: a = 10.962 Å, b = 6.733 Å, c = 11.539 Å
Rb ×2 at 0.0000 0.5000 0.9114; neighbours 12 Mg at 3.33–4.17 Å, 2 Ba at 3.37 Å
Ba ×2 at 0.0000 0.0000 0.9085; neighbours 12 Mg at 3.33–4.07 Å, 2 Rb at 3.37 Å
Mg ×2 at 0.5000 0.5000 0.7970; neighbours 12 Mg at 3.07–3.50 Å
Mg ×2 at 0.5000 0.0000 0.8000; neighbours 12 Mg at 3.07–3.49 Å
Mg ×4 at 0.0000 0.2531 0.6609; neighbours 6 Mg at 3.23–3.41 Å, 2 Ba at 3.33–3.35 Å, 2 Rb at 3.33 Å
Mg ×4 at 0.5000 0.2470 0.5643; neighbours 12 Mg at 3.09–3.50 Å
Mg ×8 at 0.2861 0.2487 0.3895; neighbours 9 Mg at 3.07–3.44 Å, 1 Rb at 3.56 Å, 1 Ba at 3.57 Å
Mg ×4 at 0.2513 0.5000 0.6396; neighbours 11 Mg at 3.23–3.37 Å, 1 Ba at 3.83 Å, 1 Rb at 4.17 Å
Mg ×4 at 0.2501 0.0000 0.6475; neighbours 11 Mg at 3.23–3.44 Å, 1 Rb at 3.87 Å, 1 Ba at 4.07 Å
Volume 425.8 Å³ per formula unit, formation energy 52 kcal/mol

---

Ba6MgTi2S10
Space group Cm (No. 8), 38 atoms in the conventional cell
Cell: a = 12.685 Å, b = 13.166 Å, c = 8.364 Å, β = 129.49 °
Ba ×2 at 0.3318 0.0000 0.1526; neighbours 8 S at 3.16–3.44 Å
Ba ×2 at 0.0927 0.0000 0.4241; neighbours 7 S at 3.03–3.29 Å
Ba ×2 at 0.8389 0.0000 0.5041; neighbours 8 S at 3.13–3.40 Å
Ba ×2 at 0.7320 0.0000 0.8682; neighbours 6 S at 2.93–3.49 Å
Ba ×4 at 0.5586 0.7497 0.0597; neighbours 8 S at 3.21–4.03 Å
Mg ×2 at 0.4128 0.0000 0.6794; neighbours 3 S at 2.26–2.34 Å
Ti ×4 at 0.5016 0.7578 0.5098; neighbours 4 S at 2.26–2.45 Å
S ×4 at 0.6264 0.3554 0.7732; neighbours 1 Ti at 2.27 Å, 4 Ba at 3.16–3.40 Å
S ×4 at 0.3486 0.6570 0.2092; neighbours 1 Ti at 2.38 Å, 5 Ba at 3.04–3.79 Å
S ×4 at 0.6212 0.1352 0.4671; neighbours 1 Ti at 2.26 Å, 4 Ba at 3.13–3.36 Å
S ×4 at 0.3222 0.1464 0.4735; neighbours 1 Mg at 2.34 Å, 1 Ti at 2.45 Å, 4 Ba at 3.21–4.03 Å
S ×2 at 0.0060 0.0000 0.9932; neighbours 6 Ba at 2.93–3.44 Å
S ×2 at 0.5351 0.0000 0.0264; neighbours 1 Mg at 2.26 Å, 5 Ba at 3.31–3.49 Å
Volume 539.0 Å³ per formula unit, formation energy −846 kcal/mol

---

Ba2MgTi2S6
Space group Cm (No. 8), 22 atoms in the conventional cell
Cell: a = 13.131 Å, b = 6.756 Å, c = 5.876 Å, β = 108.28 °
Ba ×2 at 0.6106 0.0000 0.3477; neighbours 9 S at 3.03–3.43 Å
Ba ×2 at 0.8772 0.5000 0.7074; neighbours 9 S at 2.95–3.62 Å
Mg ×2 at 0.7732 0.0000 0.9754; neighbours 5 S at 2.42–2.72 Å
Ti ×2 at 0.5144 0.5000 0.9994; neighbours 6 S at 2.37–2.61 Å, 1 Ti at 2.77 Å
Ti ×2 at 0.5122 0.5000 0.5261; neighbours 6 S at 2.40–2.56 Å, 1 Ti at 2.77 Å
S ×4 at 0.9118 0.7571 0.1967; neighbours 1 Mg at 2.49 Å, 2 Ti at 2.56–2.61 Å, 3 Ba at 3.03–3.62 Å
S ×2 at 0.8471 0.0000 0.6467; neighbours 1 Mg at 2.42 Å, 2 Ti at 2.48–2.50 Å, 3 Ba at 3.05–3.41 Å
S ×4 at 0.5990 0.2406 0.8275; neighbours 2 Ti at 2.46–2.50 Å, 1 Mg at 2.72 Å, 3 Ba at 3.21–3.42 Å
S ×2 at 0.6584 0.5000 0.3633; neighbours 2 Ti at 2.37–2.40 Å, 3 Ba at 2.95–3.43 Å
Volume 247.5 Å³ per formula unit, formation energy −463 kcal/mol